Crystal structure (computed, ±1.2 kcal/mol per atom)

CaRh3B2
Space group P6/mmm (No. 191), 6 atoms in the conventional cell
Cell: a = 5.540 Å, c = 2.909 Å
Ca ×1 at 0.0000 0.0000 0.5000; neighbours 2 Ca at 2.91 Å, 12 Rh at 3.13 Å, 6 B at 3.20 Å
B ×2 at 0.6667 0.3333 0.5000; neighbours 6 Rh at 2.16 Å, 3 Ca at 3.20 Å
Rh ×3 at 0.5000 0.5000 0.0000; neighbours 4 B at 2.16 Å, 6 Rh at 2.77–2.91 Å, 4 Ca at 3.13 Å
Volume 77.3 Å³ per formula unit, formation energy -81 kcal/mol

Crystal structures (±5 kJ/mol per atom)

### Ca2Rh5B4
Space group Fmmm (No. 69), 44 atoms in the conventional cell
Cell: a = 5.455 Å, b = 9.719 Å, c = 11.191 Å
Ca ×8; neighbours 6 B at 2.98–3.14 Å, 10 Rh at 3.04–3.21 Å, 3 Ca at 3.19–3.64 Å
B ×16; neighbours 5 Rh at 2.10–2.18 Å, 3 Ca at 2.98–3.14 Å
Rh ×4; neighbours 4 B at 2.14 Å, 4 Rh at 2.79 Å, 4 Ca at 3.16 Å
Rh ×8; neighbours 4 B at 2.18 Å, 6 Rh at 2.73–2.80 Å, 4 Ca at 3.21 Å
Rh ×8; neighbours 4 B at 2.10 Å, 4 Rh at 2.73–2.80 Å, 4 Ca at 3.04 Å
Volume 148.3 Å³ per formula unit, formation energy -620 kJ/mol

---

### CaB2S4
Space group Pa-3 (No. 205), 84 atoms in the conventional cell
Cell: a = 11.148 Å
Ca ×8; neighbours 9 S at 2.84–3.38 Å
Ca ×4; neighbours 12 S at 3.21–3.23 Å
B ×24; neighbours 4 S at 1.91–1.96 Å
S ×24; neighbours 2 B at 1.92–1.96 Å, 2 Ca at 2.84–3.23 Å
S ×24; neighbours 2 B at 1.91 Å, 3 Ca at 2.89–3.38 Å
Volume 115.4 Å³ per formula unit, formation energy -732 kJ/mol
Same arrangement of atoms: BaAl2S4, SrCr2N4, BaGa2S4

---

### Cd3B
Space group I4/mmm (No. 139), 8 atoms in the conventional cell
Cell: a = 4.115 Å, c = 8.368 Å
Cd ×4; neighbours 8 Cd at 2.91–2.93 Å
Cd ×2; neighbours 8 Cd at 2.93 Å
B ×2
Volume 70.8 Å³ per formula unit, formation energy 309 kJ/mol

---

### CdB2
Space group P6_3/mmc (No. 194), 6 atoms in the conventional cell
Cell: a = 4.059 Å, c = 6.249 Å
Cd ×2; neighbours 6 B at 2.47 Å
B ×4; neighbours 2 B at 1.54–1.58 Å, 3 Cd at 2.47 Å
Volume 44.6 Å³ per formula unit, formation energy 126 kJ/mol

---

### Cs2Cd3B16O28
Space group C2/c (No. 15), 196 atoms in the conventional cell
Cell: a = 21.514 Å, b = 7.664 Å, c = 13.375 Å, β = 91.31 °
Cs ×8; neighbours 11 O at 2.96–4.02 Å
Cd ×8; neighbours 6 O at 2.20–2.35 Å
Cd ×4; neighbours 6 O at 2.26–2.35 Å
B ×8; neighbours 4 O at 1.45–1.49 Å
B ×8; neighbours 4 O at 1.45–1.48 Å
B ×8; neighbours 4 O at 1.46–1.49 Å
B ×8; neighbours 3 O at 1.36 Å
B ×8; neighbours 3 O at 1.36 Å
B ×8; neighbours 4 O at 1.45–1.51 Å
B ×8; neighbours 3 O at 1.35–1.38 Å
B ×8; neighbours 3 O at 1.35–1.37 Å
O ×8; neighbours 2 B at 1.38–1.48 Å, 1 Cd at 2.32 Å
O ×8; neighbours 2 B at 1.36–1.48 Å, 1 Cd at 2.35 Å
O ×8; neighbours 2 B at 1.37–1.49 Å, 1 Cd at 2.28 Å, 1 Cs at 3.78 Å
O ×8; neighbours 2 B at 1.46 Å, 1 Cd at 2.26 Å
O ×8; neighbours 2 B at 1.37–1.47 Å, 1 Cd at 2.35 Å
O ×8; neighbours 2 B at 1.45–1.47 Å, 1 Cd at 2.25 Å
O ×8; neighbours 2 B at 1.35–1.47 Å, 1 Cs at 3.05 Å
O ×8; neighbours 2 B at 1.37–1.49 Å, 1 Cd at 2.34 Å
O ×8; neighbours 2 B at 1.35–1.46 Å, 1 Cs at 2.96 Å
O ×8; neighbours 2 B at 1.36–1.51 Å, 1 Cd at 2.28 Å, 1 Cs at 4.02 Å
O ×8; neighbours 2 B at 1.36–1.45 Å, 2 Cs at 3.12–3.56 Å
O ×8; neighbours 2 B at 1.36–1.47 Å, 2 Cs at 3.16–3.96 Å
O ×8; neighbours 2 B at 1.37 Å, 3 Cs at 3.20–3.57 Å
O ×8; neighbours 2 B at 1.45–1.46 Å, 1 Cd at 2.20 Å
Volume 551.2 Å³ per formula unit, formation energy -12240 kJ/mol

---

### CdCu2B2O6
Space group P2_1/c (No. 14), 44 atoms in the conventional cell
Cell: a = 3.399 Å, b = 15.096 Å, c = 9.274 Å, β = 93.00 °
Cd ×4; neighbours 6 O at 2.21–2.41 Å
Cu ×4; neighbours 4 O at 1.90–1.96 Å
Cu ×4; neighbours 5 O at 1.85–2.38 Å
B ×4; neighbours 3 O at 1.35–1.41 Å
B ×4; neighbours 3 O at 1.33–1.42 Å
O ×4; neighbours 1 B at 1.37 Å, 1 Cu at 1.96 Å, 2 Cd at 2.32–2.41 Å
O ×4; neighbours 2 Cu at 1.85–1.90 Å, 2 Cd at 2.21 Å
O ×4; neighbours 1 B at 1.33 Å, 1 Cu at 1.94 Å, 1 Cd at 2.28 Å
O ×4; neighbours 1 B at 1.35 Å, 2 Cu at 1.95–2.38 Å, 1 Cd at 2.31 Å
O ×4; neighbours 2 B at 1.41 Å, 1 Cu at 2.18 Å
O ×4; neighbours 1 B at 1.35 Å, 2 Cu at 1.95 Å
Volume 118.8 Å³ per formula unit, formation energy -1907 kJ/mol